# Relaxed crystal structures (calculated, machine-learned potential, ±0.04 eV per atom)

### Rb3MnBr5
Space group I4/mcm (No. 140), 36 atoms in the conventional cell
Cell: a = 9.023 Å, c = 15.181 Å
Rb ×4 at 0.5000 0.5000 0.2500; neighbours 10 Br at 3.75–3.80 Å
Rb ×8 at 0.6553 0.1553 0.5000; neighbours 8 Br at 3.33–3.59 Å
Mn ×4 at 0.5000 0.0000 0.2500; neighbours 4 Br at 2.48 Å
Br ×16 at 0.6533 0.1533 0.1491; neighbours 1 Mn at 2.48 Å, 5 Rb at 3.33–3.75 Å
Br ×4 at 0.5000 0.5000 0.0000; neighbours 6 Rb at 3.41–3.80 Å
Volume 309.0 Å³ per formula unit, formation energy -16.13 eV per formula unit
Same arrangement of atoms: Ba3TiS5, Cs3CoCl5, Rb3CoCl5, Rb3FeCl5

---

### RbMnBr3
Space group P6_3/mmc (No. 194), 10 atoms in the conventional cell
Cell: a = 7.406 Å, c = 6.421 Å
Rb ×2 at 0.3333 0.6667 0.7500; neighbours 12 Br at 3.70–3.86 Å
Mn ×2 at 0.0000 0.0000 0.0000; neighbours 6 Br at 2.67 Å
Br ×6 at 0.1662 0.3324 0.2500; neighbours 2 Mn at 2.67 Å, 4 Rb at 3.70–3.86 Å
Volume 152.5 Å³ per formula unit, formation energy -8.11 eV per formula unit
Same arrangement of atoms: RbVBr3, TlNiCl3, RbFeCl3, KVCl3

---

### MnSbS2Br
Space group C2/m (No. 12), 20 atoms in the conventional cell
Cell: a = 12.580 Å, b = 3.827 Å, c = 9.538 Å, β = 91.13 °
Mn ×2 at 0.5000 0.5000 0.5000; neighbours 6 S at 2.53–2.63 Å
Mn ×2 at 0.0000 0.0000 0.0000; neighbours 2 S at 2.61 Å, 4 Br at 2.65 Å
Sb ×4 at 0.2092 0.5000 0.3088; neighbours 3 S at 2.47–2.59 Å
S ×4 at 0.1395 0.5000 0.5490; neighbours 1 Sb at 2.47 Å, 2 Mn at 2.63 Å
S ×4 at 0.0760 0.0000 0.2566; neighbours 2 Mn at 2.53–2.61 Å, 2 Sb at 2.59 Å
Br ×4 at 0.3658 0.0000 0.0700; neighbours 2 Mn at 2.65 Å
Volume 114.8 Å³ per formula unit, formation energy -4.04 eV per formula unit

---

### Tb7MnBr12
Space group R-3 (No. 148), 60 atoms in the conventional cell
Cell: a = 14.429 Å, c = 10.075 Å
Tb ×3 at 0.0000 0.0000 0.0000; neighbours 6 Br at 2.83 Å
Tb ×18 at 0.1205 0.1655 0.3531; neighbours 5 Br at 2.88–3.02 Å
Mn ×3 at 0.0000 0.0000 0.5000
Br ×18 at 0.3145 0.2353 0.5048; neighbours 3 Tb at 2.88–3.02 Å
Br ×18 at 0.9504 0.1302 0.1607; neighbours 3 Tb at 2.83–2.97 Å
Volume 605.5 Å³ per formula unit, formation energy -34.18 eV per formula unit
Same arrangement of atoms: Ho7PtI12, Ho7FeI12

---

### MnTh6Br15
Space group Im-3m (No. 229), 44 atoms in the conventional cell
Cell: a = 11.458 Å
Th ×12 at 0.7408 0.5000 0.5000; neighbours 5 Br at 2.92–2.97 Å
Mn ×2 at 0.5000 0.5000 0.5000
Br ×24 at 0.0000 0.2542 0.2542; neighbours 2 Th at 2.92 Å
Br ×6 at 0.0000 0.5000 0.5000; neighbours 2 Th at 2.97 Å
Volume 752.1 Å³ per formula unit, formation energy -37.12 eV per formula unit
Same arrangement of atoms: FeTh6Br15, CoTh6Br15, FeZr6Cl15, NiTh6Br15

---

### MoBr3
Space group Pmmn (No. 59), 16 atoms in the conventional cell, origin choice 2
Cell: a = 6.074 Å, b = 11.315 Å, c = 6.535 Å
Mo ×4 at 0.4814 0.2500 0.7454; neighbours 6 Br at 2.55–2.60 Å, 1 Mo at 2.81 Å
Br ×4 at 0.2500 0.4134 0.9082; neighbours 2 Mo at 2.55 Å
Br ×2 at 0.7500 0.7500 0.5807; neighbours 2 Mo at 2.55 Å
Br ×2 at 0.2500 0.7500 0.9455; neighbours 2 Mo at 2.60 Å
Br ×4 at 0.7500 0.0956 0.5910; neighbours 2 Mo at 2.59 Å
Volume 112.3 Å³ per formula unit, formation energy -2.64 eV per formula unit